Crystal structures (calculated, ±0.05 eV/atom)

BiH5N3O9
Space group P-1 (No. 2), 36 atoms in the conventional cell
Cell: a = 5.298 Å, b = 7.307 Å, c = 11.752 Å, α = 88.02 °, β = 83.03 °, γ = 71.63 °
Bi ×2 at 0.4824 0.1226 0.2935; neighbours 8 O at 2.25–2.89 Å
H ×2 at 0.7081 0.3807 0.5089; neighbours 1 H at 0.74 Å
H ×2 at 0.5050 0.4491 0.9968; neighbours 1 H at 0.73 Å
H ×2 at 0.6913 0.3028 0.5484; neighbours 1 H at 0.74 Å
H ×2 at 0.1081 0.3455 0.8885
H ×2 at 0.1760 0.2719 0.9296
N ×2 at 0.2200 0.1910 0.5324; neighbours 3 O at 1.22–1.29 Å
N ×2 at 0.0702 0.0761 0.1684; neighbours 3 O at 1.23–1.29 Å
N ×2 at 0.4062 0.5044 0.2426; neighbours 3 O at 1.20–1.30 Å
O ×2 at 0.0520 0.0875 0.2783; neighbours 1 N at 1.29 Å, 1 Bi at 2.40 Å
O ×2 at 0.2340 0.3030 0.4463; neighbours 1 N at 1.29 Å, 1 Bi at 2.28 Å
O ×2 at 0.3501 0.6735 0.2237; neighbours 1 N at 1.20 Å
O ×2 at 0.2593 0.4037 0.2149; neighbours 1 N at 1.30 Å, 1 Bi at 2.25 Å
O ×2 at 0.6098 0.4078 0.2901; neighbours 1 N at 1.27 Å, 1 Bi at 2.38 Å
O ×2 at 0.2505 0.0180 0.5114; neighbours 1 N at 1.25 Å, 2 Bi at 2.83–2.89 Å
O ×2 at 0.8692 0.0839 0.1232; neighbours 1 N at 1.23 Å, 1 Bi at 2.64 Å
O ×2 at 0.1846 0.2545 0.6294; neighbours 1 N at 1.22 Å
O ×2 at 0.2916 0.0592 0.1132; neighbours 1 N at 1.24 Å, 1 Bi at 2.57 Å
Volume 214.3 Å³ per formula unit, formation energy -0.282 eV/atom

AgHg3Hf3F20
Space group P6_3/m (No. 176), 54 atoms in the conventional cell
Cell: a = 10.589 Å, c = 8.456 Å
Hf ×6 at 0.1393 0.7231 0.7500; neighbours 7 F at 1.98–2.10 Å
Ag ×2 at 0.0000 0.0000 0.7500; neighbours 5 F at 2.11–2.29 Å
Hg ×6 at 0.4316 0.1637 0.7500; neighbours 7 F at 2.23–2.47 Å
F ×12 at 0.1457 0.7198 0.5161; neighbours 1 Hf at 1.98 Å, 1 Hg at 2.26 Å
F ×6 at 0.2265 0.9442 0.7500; neighbours 1 Hf at 2.04 Å, 1 Hg at 2.25 Å
F ×6 at 0.2297 0.2006 0.7500; neighbours 1 Hf at 2.08 Å, 1 Ag at 2.29 Å, 1 Hg at 2.36 Å
F ×2 at 0.6667 0.3333 0.7500; neighbours 3 Hg at 2.23 Å
F ×6 at 0.1851 0.5514 0.7500; neighbours 2 Hf at 2.09 Å
F ×6 at 0.4693 0.4133 0.7500; neighbours 1 Hf at 2.05 Å, 2 Hg at 2.42–2.47 Å
F ×2 at 0.0000 0.0000 0.5000; neighbours 2 Ag at 2.11 Å
Volume 410.6 Å³ per formula unit, formation energy -2.859 eV/atom

Tm
Space group P6_3/mmc (No. 194), 4 atoms in the conventional cell
Cell: a = 3.484 Å, c = 11.250 Å
Tm ×2 at 0.0000 0.0000 0.0000; neighbours 12 Tm at 3.46–3.48 Å
Tm ×2 at 0.3333 0.6667 0.2500; neighbours 12 Tm at 3.46–3.48 Å
Volume 29.6 Å³ per formula unit, formation energy 0.014 eV/atom

Na5Mg5In3S12O48
Space group P1 (No. 1), 146 atoms in the conventional cell
Cell: a = 8.619 Å, b = 8.829 Å, c = 28.668 Å, α = 89.28 °, β = 81.43 °, γ = 60.93 °
Na: neighbours 6 to 9 O at 2.31–3.05 Å
Mg: neighbours 6 O at 1.97–2.17 Å
In: neighbours 6 O at 2.07–2.16 Å
S: neighbours 4 O at 1.44–1.49 Å
O: neighbours 1 S at 1.44–1.49 Å, 0 to 1 In at 2.07–2.16 Å, 0 to 1 Mg at 1.97–2.17 Å, 0 to 3 Na at 2.31–3.05 Å
Volume 940.6 Å³ per formula unit, formation energy -2.031 eV/atom


Crystal structure (±0.7 kcal/mol per atom)

### LiFeOF2
Space group P6_3/mmc (No. 194), 10 atoms in the conventional cell
Cell: a = 3.253 Å, c = 11.740 Å
Li ×2 at 0.0000 0.0000 0.0000; neighbours 6 F at 2.12 Å
Fe ×2 at 0.3333 0.6667 0.7500; neighbours 3 O at 1.88 Å, 2 F at 1.94 Å
O ×2 at 0.0000 0.0000 0.2500; neighbours 3 Fe at 1.88 Å
F ×4 at 0.3333 0.6667 0.5844; neighbours 1 Fe at 1.94 Å, 3 Li at 2.12 Å
Volume 53.8 Å³ per formula unit, formation energy -286 kcal/mol